## Cr2S3O12 polymorphs (calculated, ±11 kJ/mol)

a) R-3, 207.2 Å³ per formula unit, energy above the lowest 0.0 kJ/mol
   Cr: 6 O at 1.95–1.97 Å
   S: 4 O at 1.46 Å
   O: 1 S at 1.46 Å, 1 Cr at 1.95–1.97 Å

b) P2_1/c, 196.4 Å³ per formula unit, energy above the lowest 2.3 kJ/mol
   Cr: 6 O at 1.94–2.00 Å
   S: 4 O at 1.46–1.47 Å
   O: 1 S at 1.46–1.47 Å, 1 Cr at 1.94–2.00 Å